Crystal structures (computed, ±0.05 eV/atom)

### HfRuAs
Space group P-62m (No. 189), 9 atoms in the conventional cell
Cell: a = 6.529 Å, c = 3.864 Å
Hf ×3 at 0.4181 0.4181 0.5000; neighbours 5 As at 2.73–2.75 Å, 6 Ru at 2.92–3.06 Å, 6 Hf at 3.39–3.86 Å
As ×2 at 0.6667 0.3333 0.0000; neighbours 3 Ru at 2.51 Å, 6 Hf at 2.75 Å
As ×1 at 0.0000 0.0000 0.5000; neighbours 6 Ru at 2.51 Å, 3 Hf at 2.73 Å
Ru ×3 at 0.7542 0.7542 0.0000; neighbours 4 As at 2.51 Å, 2 Ru at 2.78 Å, 6 Hf at 2.92–3.06 Å
Volume 47.6 Å³ per formula unit, formation energy -0.908 eV/atom

---

### Hf9W4As
Space group P6_3/mmc (No. 194), 28 atoms in the conventional cell
Cell: a = 8.662 Å, c = 8.673 Å
Hf ×12 at 0.3907 0.1953 0.5473; neighbours 1 As at 2.72 Å, 4 W at 2.88–3.09 Å, 9 Hf at 3.04–3.59 Å
Hf ×6 at 0.0816 0.5408 0.7500; neighbours 2 W at 2.91 Å, 1 As at 3.11 Å, 10 Hf at 3.25–3.27 Å
As ×2 at 0.6667 0.3333 0.7500; neighbours 9 Hf at 2.72–3.11 Å
W ×2 at 0.0000 0.0000 0.5000; neighbours 6 W at 2.72 Å, 6 Hf at 2.96 Å
W ×6 at 0.7808 0.8904 0.7500; neighbours 4 W at 2.72–2.85 Å, 8 Hf at 2.88–3.09 Å
Volume 281.8 Å³ per formula unit, formation energy -0.278 eV/atom

---

### Hg3As
Space group I4/mmm (No. 139), 8 atoms in the conventional cell
Cell: a = 4.099 Å, c = 10.387 Å
Hg ×4 at 0.0000 0.5000 0.2500; neighbours 4 Hg at 2.90 Å
Hg ×2 at 0.0000 0.0000 0.5000; neighbours 4 As at 2.90 Å
As ×2 at 0.0000 0.0000 0.0000; neighbours 4 Hg at 2.90 Å
Volume 87.3 Å³ per formula unit, formation energy 0.221 eV/atom

---

### Hg3As
Space group C2/c (No. 15), 16 atoms in the conventional cell
Cell: a = 8.164 Å, b = 8.042 Å, c = 5.729 Å, β = 90.67 °
Hg ×8 at 0.2505 0.9990 0.7513; neighbours 2 As at 2.86 Å, 4 Hg at 2.86 Å
Hg ×4 at 0.5000 0.7493 0.7500; neighbours 4 Hg at 2.86 Å, 2 As at 2.86 Å
As ×4 at 0.5000 0.7516 0.2500; neighbours 6 Hg at 2.86 Å
Volume 94.0 Å³ per formula unit, formation energy 0.136 eV/atom

---

### Hg4As2I3
Space group Pa-3 (No. 205), 72 atoms in the conventional cell
Cell: a = 12.978 Å
Hg ×8 at 0.2208 0.2208 0.2208; neighbours 1 As at 2.54 Å, 3 I at 2.92 Å
Hg ×24 at 0.0385 0.0124 0.2623; neighbours 2 As at 2.52–2.55 Å, 4 I at 3.08–3.68 Å
As ×8 at 0.1076 0.1076 0.1076; neighbours 4 Hg at 2.52–2.54 Å
As ×8 at 0.4464 0.4464 0.4464; neighbours 1 As at 2.41 Å, 3 Hg at 2.55 Å
I ×24 at 0.1870 0.4404 0.2573; neighbours 5 Hg at 2.92–3.68 Å
Volume 273.2 Å³ per formula unit, formation energy -0.221 eV/atom

---

### Hg4AsI5
Space group Cmce (No. 64), 80 atoms in the conventional cell
Cell: a = 11.872 Å, b = 12.069 Å, c = 19.762 Å
Hg ×16 at 0.8363 0.8953 0.3284; neighbours 1 As at 2.49 Å, 5 I at 2.63–3.58 Å
Hg ×8 at 0.5000 0.0551 0.3301; neighbours 1 As at 2.49 Å, 5 I at 2.63–3.52 Å
Hg ×8 at 0.5000 0.2323 0.1715; neighbours 1 As at 2.49 Å, 5 I at 2.63–3.52 Å
As ×8 at 0.5000 0.6054 0.7507; neighbours 4 Hg at 2.49 Å
I ×8 at 0.5000 0.4265 0.5803; neighbours 3 Hg at 2.63–3.41 Å
I ×8 at 0.5000 0.7141 0.0789; neighbours 3 Hg at 2.63–3.45 Å
I ×16 at 0.8202 0.8885 0.0778; neighbours 3 Hg at 2.63–3.45 Å
I ×8 at 0.7500 0.8580 0.7500; neighbours 8 Hg at 3.51–3.58 Å
Volume 354.0 Å³ per formula unit, formation energy -0.296 eV/atom

---

### HgAs4S4I2
Space group P2_1/c (No. 14), 44 atoms in the conventional cell
Cell: a = 9.274 Å, b = 14.887 Å, c = 11.476 Å, β = 127.70 °
Hg ×4 at 0.2924 0.0429 0.2854; neighbours 3 I at 2.62–3.60 Å, 2 S at 2.95–3.16 Å
As ×4 at 0.3793 0.9583 0.7741; neighbours 2 S at 2.24 Å, 1 As at 2.54 Å
As ×4 at 0.2169 0.8447 0.9379; neighbours 2 S at 2.24–2.26 Å, 1 As at 2.56 Å
As ×4 at 0.1114 0.4580 0.2308; neighbours 2 S at 2.25 Å, 1 As at 2.54 Å
As ×4 at 0.0263 0.6901 0.1629; neighbours 2 S at 2.24–2.27 Å, 1 As at 2.56 Å
S ×4 at 0.1142 0.4447 0.9275; neighbours 2 As at 2.26 Å, 1 Hg at 2.95 Å
S ×4 at 0.5214 0.1223 0.0234; neighbours 2 As at 2.24 Å
S ×4 at 0.7719 0.3420 0.8779; neighbours 2 As at 2.24 Å
S ×4 at 0.8663 0.0108 0.0748; neighbours 2 As at 2.25 Å, 1 Hg at 3.16 Å
I ×4 at 0.6217 0.3723 0.1530; neighbours 2 Hg at 2.63–3.60 Å
I ×4 at 0.7441 0.7882 0.7936; neighbours 1 Hg at 2.62 Å
Volume 313.4 Å³ per formula unit, formation energy -0.224 eV/atom

---

### K4HgAs2
Space group R-3m (No. 166), 21 atoms in the conventional cell
Cell: a = 5.696 Å, c = 27.669 Å
K ×6 at 0.3333 0.6667 0.8744; neighbours 4 As at 3.27–3.44 Å, 7 K at 3.82–5.00 Å
K ×6 at 0.6667 0.3333 0.7217; neighbours 3 As at 3.42 Å, 3 Hg at 3.62 Å, 7 K at 3.82–5.00 Å
Hg ×3 at 0.3333 0.6667 0.6667; neighbours 2 As at 2.47 Å, 6 K at 3.62 Å
As ×6 at 0.0000 0.0000 0.9106; neighbours 1 Hg at 2.47 Å, 7 K at 3.27–3.44 Å
Volume 259.2 Å³ per formula unit, formation energy -0.510 eV/atom

Crystal structures (±0.03 eV per atom)

### Hg3AsO4
Space group P2_1/c (No. 14), 32 atoms in the conventional cell
Cell: a = 8.788 Å, b = 5.053 Å, c = 14.331 Å, β = 122.50 °
Hg ×4 at 0.0545 0.1583 0.8749; neighbours 3 O at 2.17–2.55 Å, 1 Hg at 2.54 Å
Hg ×4 at 0.7749 0.3473 0.4613; neighbours 3 O at 2.16–2.73 Å, 1 Hg at 2.54 Å
Hg ×4 at 0.5389 0.3567 0.0828; neighbours 3 O at 2.16–2.63 Å, 1 Hg at 2.54 Å
As ×4 at 0.2686 0.1344 0.7255; neighbours 4 O at 1.68–1.71 Å
O ×4 at 0.7355 0.5326 0.2708; neighbours 1 As at 1.68 Å, 3 Hg at 2.46–2.73 Å
O ×4 at 0.7219 0.9619 0.3840; neighbours 1 As at 1.69 Å, 2 Hg at 2.16–2.63 Å
O ×4 at 0.5498 0.9752 0.1549; neighbours 1 As at 1.69 Å, 2 Hg at 2.16–2.50 Å
O ×4 at 0.9211 0.5170 0.7837; neighbours 1 As at 1.71 Å, 2 Hg at 2.17–2.50 Å
Volume 134.2 Å³ per formula unit, formation energy -7.17 eV per formula unit

---

### Hg3AsO4
Space group P2_1/c (No. 14), 64 atoms in the conventional cell
Cell: a = 10.096 Å, b = 8.588 Å, c = 13.444 Å, β = 101.04 °
Hg ×4 at 0.5132 0.5566 0.6436; neighbours 2 O at 2.13–2.69 Å, 1 Hg at 2.52 Å
Hg ×4 at 0.7312 0.5884 0.1653; neighbours 3 O at 2.16–2.59 Å, 1 Hg at 2.54 Å
Hg ×4 at 0.9453 0.2554 0.0398; neighbours 3 O at 2.23–2.49 Å, 1 Hg at 2.53 Å
Hg ×4 at 0.9093 0.9322 0.3342; neighbours 2 O at 2.13–2.57 Å, 1 Hg at 2.53 Å
Hg ×4 at 0.1900 0.6158 0.7001; neighbours 3 O at 2.24–2.64 Å, 1 Hg at 2.54 Å
Hg ×4 at 0.4949 0.2734 0.5949; neighbours 3 O at 2.23–2.66 Å, 1 Hg at 2.52 Å
As ×4 at 0.6327 0.0944 0.4024; neighbours 4 O at 1.68–1.71 Å
As ×4 at 0.8359 0.9169 0.0918; neighbours 4 O at 1.68–1.71 Å
O ×4 at 0.5064 0.3004 0.8317; neighbours 1 As at 1.70 Å, 2 Hg at 2.13–2.59 Å
O ×4 at 0.6249 0.0964 0.5262; neighbours 1 As at 1.68 Å, 2 Hg at 2.31–2.53 Å
O ×4 at 0.6254 0.5843 0.8509; neighbours 1 As at 1.68 Å, 1 Hg at 2.23 Å
O ×4 at 0.1662 0.9642 0.0079; neighbours 1 As at 1.68 Å, 2 Hg at 2.23–2.64 Å
O ×4 at 0.8190 0.0307 0.1917; neighbours 1 As at 1.70 Å, 1 Hg at 2.13 Å
O ×4 at 0.9752 0.8047 0.1198; neighbours 1 As at 1.69 Å, 2 Hg at 2.33–2.49 Å
O ×4 at 0.7849 0.1688 0.3888; neighbours 1 As at 1.71 Å, 3 Hg at 2.24–2.57 Å
O ×4 at 0.7037 0.7103 0.5669; neighbours 1 As at 1.71 Å, 3 Hg at 2.16–2.69 Å
Volume 143.0 Å³ per formula unit, formation energy -7.10 eV per formula unit

---

### HgAsO4
Space group P2_1/c (No. 14), 24 atoms in the conventional cell
Cell: a = 4.177 Å, b = 10.180 Å, c = 8.123 Å, β = 113.23 °
Hg ×4 at 0.3366 0.0261 0.7363; neighbours 7 O at 2.29–2.57 Å
As ×4 at 0.9413 0.2090 0.9892; neighbours 4 O at 1.67–1.74 Å
O ×4 at 0.5884 0.1498 0.0241; neighbours 1 As at 1.72 Å, 2 Hg at 2.49–2.57 Å
O ×4 at 0.8866 0.1165 0.8072; neighbours 1 As at 1.69 Å, 2 Hg at 2.33–2.36 Å
O ×4 at 0.2902 0.1717 0.1878; neighbours 1 As at 1.74 Å, 1 Hg at 2.47 Å
O ×4 at 0.9849 0.3701 0.9646; neighbours 1 As at 1.67 Å, 2 Hg at 2.29–2.36 Å
Volume 79.3 Å³ per formula unit, formation energy -4.34 eV per formula unit

---

### HgAsO3
Space group P-31m (No. 162), 10 atoms in the conventional cell
Cell: a = 4.823 Å, c = 7.582 Å
Hg ×2 at 0.0000 0.0000 0.8331; neighbours 3 O at 2.36 Å, 1 Hg at 2.53 Å
As ×2 at 0.3333 0.6667 0.5000; neighbours 6 O at 1.82 Å, 3 As at 2.78 Å
O ×6 at 0.3775 0.0000 0.6341; neighbours 2 As at 1.82 Å, 1 Hg at 2.36 Å
Volume 76.4 Å³ per formula unit, formation energy -5.82 eV per formula unit

---

### Hg9As4O16
Space group R3c (No. 161), 174 atoms in the conventional cell
Cell: a = 16.541 Å, c = 10.832 Å
Hg ×18 at 0.5602 0.3918 0.9873; neighbours 4 O at 2.15–2.79 Å, 1 Hg at 2.66 Å
Hg ×18 at 0.7664 0.1643 0.9633; neighbours 4 O at 2.21–2.72 Å, 2 Hg at 2.66 Å
Hg ×18 at 0.1797 0.2093 0.8558; neighbours 3 O at 2.20–2.55 Å, 1 Hg at 2.68 Å
As ×18 at 0.9824 0.2414 0.8561; neighbours 4 O at 1.68–1.70 Å
As ×6 at 0.6667 0.3333 0.2719; neighbours 4 O at 1.66–1.71 Å
O ×18 at 0.4238 0.7652 0.6681; neighbours 1 As at 1.71 Å, 2 Hg at 2.31–2.35 Å
O ×18 at 0.8989 0.1620 0.9524; neighbours 1 As at 1.70 Å, 2 Hg at 2.21–2.60 Å
O ×18 at 0.6601 0.5273 0.0578; neighbours 1 As at 1.68 Å, 2 Hg at 2.15–2.72 Å
O ×18 at 0.4224 0.9554 0.5906; neighbours 1 As at 1.70 Å, 2 Hg at 2.28–2.55 Å
O ×18 at 0.6207 0.9634 0.6577; neighbours 1 As at 1.69 Å, 2 Hg at 2.20–2.54 Å
O ×6 at 0.6667 0.3333 0.1187; neighbours 1 As at 1.66 Å, 3 Hg at 2.79 Å
Volume 427.7 Å³ per formula unit, formation energy -28.27 eV per formula unit

---

### HgAsS2
Space group Pc (No. 7), 144 atoms in the conventional cell
Cell: a = 9.094 Å, b = 44.427 Å, c = 10.556 Å, β = 124.17 °
Hg: neighbours 4 S at 2.54–2.56 Å
As: neighbours 0 to 1 As at 2.10 Å, 0 to 3 S at 2.28 Å
S: neighbours 1 As at 2.28 Å, 2 Hg at 2.54–2.56 Å
Volume 98.0 Å³ per formula unit, formation energy -0.44 eV per formula unit